Lowest-energy products of mixtures of solids, 0 K (calculated)

WBr6 + Os: no products of lower energy found

SmF3 + Fe: no products of lower energy found


UCl6 + 6 K = U + 6 KCl   −1529 ± 20 kJ/mol
H2O + Os: no products of lower energy found
Tb2S3 + RuS2: no products of lower energy found


AsBr3 + AcBr3: no products of lower energy found
ZnF2 + CF4: no products of lower energy found
ScCl3 + AsCl5: no products of lower energy found
KI + CrI3: no products of lower energy found
EuF2 + La: no products of lower energy found
Tl2S + SiS2 ⟶ Tl2SiS3   -55 ± 13 kJ/mol
SnBr2 + ThBr4: no products of lower energy found
2 ZrI4 + 2 Th ⟶ Zr + 2 ThI3 + ZrI2   -358 ± 20 kJ/mol
GeI2 + Fe ⟶ Ge + FeI2   -25 ± 8 kJ/mol
SmBr3 + Tc: no products of lower energy found


3 TiO2 + 4 Pr -> 3 Ti + 2 Pr2O3   −7.77 ± 0.3 eV
Na2S + Rb -> Na + RbNaS   −0.01 ± 0.14 eV
La2Te3 + Rb2Te: no products of lower energy found


5 NiS + 11 GeS -> Ni5Ge3 + 8 GeS2
Formation energies (kJ/mol): NiS −91.84; GeS −58.95; Ni5Ge3 −276.94; GeS2 −127.57.
ΔE = 1×(−276.94) + 8×(−127.57) − 5×(−91.84) − 11×(−58.95) ≈ −190 ± 70 kJ/mol

Sm2O3 + Ga: no products of lower energy found


MoO3 + Ac2O3: no products of lower energy found
LuCl3 + YbCl3: no products of lower energy found
FeCl3 + La → Fe + LaCl3   -666 ± 10 kJ/mol